Crystal structure (calculated, ±3 kJ/mol per atom)

### MoCl4
Space group P2/c (No. 13), 30 atoms in the conventional cell
Cell: a = 6.092 Å, b = 10.498 Å, c = 12.859 Å, β = 118.01 °
Mo ×2 at 0.5000 0.7475 0.2500
Mo ×2 at 0.5000 0.3964 0.2500
Mo ×2 at 0.0000 0.9317 0.2500
Cl ×4 at 0.9121 0.4260 0.3607
Cl ×4 at 0.5359 0.2529 0.1296
Cl ×4 at 0.5298 0.5796 0.1270
Cl ×4 at 0.4486 0.9126 0.3713
Cl ×4 at 0.0484 0.7545 0.1341
Cl ×4 at 0.0267 0.0715 0.1242
Volume 121.0 Å³ per formula unit, formation energy -460 kJ/mol

* * *

Crystal structures (±0.03 eV per atom)

MoCl5
Space group P2_1/c (No. 14), 48 atoms in the conventional cell
Cell: a = 9.244 Å, b = 11.314 Å, c = 11.852 Å, β = 108.79 °
Mo ×4 at 0.8150 0.3765 0.2931; neighbours 6 Cl at 2.25–2.52 Å
Mo ×4 at 0.3791 0.3727 0.1823; neighbours 6 Cl at 2.25–2.53 Å
Cl ×4 at 0.9912 0.2595 0.4195; neighbours 1 Mo at 2.25 Å
Cl ×4 at 0.9867 0.4987 0.2559; neighbours 1 Mo at 2.25 Å
Cl ×4 at 0.5960 0.0075 0.6563; neighbours 2 Mo at 2.52 Å
Cl ×4 at 0.4110 0.2427 0.5380; neighbours 1 Mo at 2.25 Å
Cl ×4 at 0.4077 0.0126 0.8436; neighbours 1 Mo at 2.25 Å
Cl ×4 at 0.2044 0.0089 0.5577; neighbours 1 Mo at 2.25 Å
Cl ×4 at 0.2061 0.2467 0.7208; neighbours 1 Mo at 2.25 Å
Cl ×4 at 0.5988 0.2442 0.8198; neighbours 2 Mo at 2.52 Å
Cl ×4 at 0.7882 0.2401 0.6341; neighbours 1 Mo at 2.25 Å
Cl ×4 at 0.7817 0.0093 0.9386; neighbours 1 Mo at 2.25 Å
Volume 146.7 Å³ per formula unit, formation energy -5.27 eV per formula unit

MoCl6
Space group P-3m1 (No. 164), 21 atoms in the conventional cell
Cell: a = 10.283 Å, c = 5.498 Å
Mo ×1 at 0.0000 0.0000 0.5000; neighbours 6 Cl at 2.28 Å
Mo ×2 at 0.3333 0.6667 0.0061; neighbours 6 Cl at 2.28 Å
Cl ×6 at 0.1047 0.2094 0.2601; neighbours 1 Mo at 2.28 Å
Cl ×6 at 0.2287 0.4574 0.7658; neighbours 1 Mo at 2.28 Å
Cl ×6 at 0.4381 0.8761 0.2459; neighbours 1 Mo at 2.28 Å
Volume 167.8 Å³ per formula unit, formation energy -5.40 eV per formula unit

MoCl5
Space group Pnma (No. 62), 48 atoms in the conventional cell
Cell: a = 11.289 Å, b = 17.516 Å, c = 5.932 Å
Mo ×8 at 0.3754 0.3588 0.9129; neighbours 6 Cl at 2.24–2.53 Å
Cl ×8 at 0.2569 0.1559 0.6121; neighbours 1 Mo at 2.24 Å
Cl ×8 at 0.7425 0.5547 0.9176; neighbours 1 Mo at 2.25 Å
Cl ×8 at 0.4950 0.3438 0.2127; neighbours 1 Mo at 2.25 Å
Cl ×8 at 0.5065 0.5547 0.2560; neighbours 1 Mo at 2.25 Å
Cl ×4 at 0.7419 0.7500 0.9191; neighbours 2 Mo at 2.53 Å
Cl ×4 at 0.4921 0.2500 0.7449; neighbours 2 Mo at 2.52 Å
Volume 146.6 Å³ per formula unit, formation energy -5.28 eV per formula unit

MoNCl3
Space group P-1 (No. 2), 20 atoms in the conventional cell
Cell: a = 7.618 Å, b = 8.094 Å, c = 9.101 Å, α = 99.21 °, β = 108.23 °, γ = 109.30 °
Mo ×2 at 0.6387 0.8690 0.6356; neighbours 2 N at 1.67–2.17 Å, 4 Cl at 2.25–2.79 Å
Mo ×2 at 0.4836 0.4439 0.7759; neighbours 2 N at 1.67–2.14 Å, 4 Cl at 2.28–2.89 Å
N ×2 at 0.5681 0.6785 0.6913; neighbours 2 Mo at 1.67–2.14 Å
N ×2 at 0.4331 0.2866 0.6081; neighbours 2 Mo at 1.67–2.17 Å
Cl ×2 at 0.1724 0.4525 0.1177; neighbours 1 Mo at 2.28 Å
Cl ×2 at 0.5844 0.7352 0.0579; neighbours 2 Mo at 2.31–2.89 Å
Cl ×2 at 0.8130 0.5188 0.2993; neighbours 1 Mo at 2.28 Å
Cl ×2 at 0.0444 0.0971 0.3392; neighbours 1 Mo at 2.27 Å
Cl ×2 at 0.2780 0.9186 0.1338; neighbours 1 Mo at 2.25 Å
Cl ×2 at 0.6961 0.1523 0.4924; neighbours 2 Mo at 2.38–2.79 Å
Volume 120.2 Å³ per formula unit, formation energy -3.41 eV per formula unit